Relaxed crystal structure (calculated, machine-learned potential, ±0.7 kcal/mol per atom)

MgHg6N6O26
Space group P1 (No. 1), 39 atoms in the conventional cell
Cell: a = 5.039 Å, b = 10.769 Å, c = 11.131 Å, α = 105.40 °, β = 92.97 °, γ = 100.87 °
Mg ×1 at 0.3387 0.1234 0.1956
Hg ×1 at 0.7025 0.5231 0.3370
Hg ×1 at 0.7599 0.6593 0.1033
Hg ×1 at 0.9221 0.8855 0.4159
Hg ×1 at 0.2923 0.4591 0.6424
Hg ×1 at 0.2027 0.2817 0.8842
Hg ×1 at 0.0569 0.1116 0.5685
N ×1 at 0.2887 0.6736 0.5311
N ×1 at 0.1493 0.4581 0.1678
N ×1 at 0.3748 0.8503 0.1707
N ×1 at 0.6034 0.2730 0.4135
N ×1 at 0.8612 0.5515 0.8475
N ×1 at 0.6391 0.1308 0.7929
O ×1 at 0.8294 0.6961 0.2940
O ×1 at 0.1705 0.2992 0.6980
O ×1 at 0.2733 0.1997 0.0393
O ×1 at 0.7594 0.1344 0.1602
O ×1 at 0.2342 0.0687 0.0042
O ×1 at 0.5191 0.8524 0.8960
O ×1 at 0.3336 0.7906 0.8174
O ×1 at 0.9630 0.1653 0.2517
O ×1 at 0.3873 0.7625 0.4886
O ×1 at 0.1901 0.4935 0.2861
O ×1 at 0.2825 0.7307 0.1189
O ×1 at 0.4987 0.1553 0.3952
O ×1 at 0.8224 0.5232 0.7325
O ×1 at 0.6912 0.2511 0.8581
O ×1 at 0.0494 0.6441 0.5481
O ×1 at 0.9143 0.4274 0.1153
O ×1 at 0.2102 0.9269 0.1958
O ×1 at 0.7557 0.3412 0.5048
O ×1 at 0.0662 0.5422 0.9047
O ×1 at 0.8316 0.0727 0.7725
O ×1 at 0.4589 0.6025 0.5605
O ×1 at 0.3499 0.4544 0.1056
O ×1 at 0.6220 0.8932 0.1960
O ×1 at 0.5285 0.3236 0.3262
O ×1 at 0.6649 0.5940 0.9084
O ×1 at 0.4019 0.0743 0.7517
Volume 568.6 Å³ per formula unit, formation energy -319 kcal/mol